Relaxed crystal structure (computed, machine-learned potential, ±0.05 eV per atom)

### CeCu5Sn
Space group Pnma (No. 62), 28 atoms in the conventional cell
Cell: a = 8.282 Å, b = 5.042 Å, c = 10.549 Å
Ce ×4 at 0.2544 0.7500 0.9426; neighbours 15 Cu at 2.89–3.35 Å, 4 Sn at 3.30–3.40 Å, 6 Ce at 4.94–5.06 Å
Cu ×8 at 0.5713 0.4995 0.3109; neighbours 7 Cu at 2.50–2.55 Å, 2 Sn at 2.76–2.79 Å, 3 Ce at 3.26–3.29 Å
Cu ×4 at 0.8212 0.7500 0.2447; neighbours 7 Cu at 2.50–2.60 Å, 2 Sn at 2.81 Å, 3 Ce at 3.26–3.35 Å
Cu ×4 at 0.4351 0.2500 0.8974; neighbours 5 Cu at 2.53–3.07 Å, 3 Sn at 2.65–3.06 Å, 3 Ce at 2.97–3.08 Å
Cu ×4 at 0.0810 0.2500 0.9833; neighbours 8 Cu at 2.51–3.07 Å, 1 Sn at 2.86 Å, 3 Ce at 2.89–2.93 Å
Sn ×4 at 0.8614 0.2500 0.3582; neighbours 10 Cu at 2.65–3.06 Å, 4 Ce at 3.30–3.40 Å
Volume 110.1 Å³ per formula unit, formation energy −2.19 eV per formula unit